## Crystal structures (calculated, machine-learned potential, ±0.05 eV/atom)

Ho12Al7Si
Space group I4/mcm (No. 140), 80 atoms in the conventional cell
Cell: a = 11.488 Å, c = 15.098 Å
Ho ×8 at 0.5000 0.0000 0.1478
Ho ×32 at 0.0638 0.2002 0.6374
Ho ×8 at 0.6708 0.1708 0.0000
Al ×8 at 0.6184 0.1184 0.5000
Al ×4 at 0.5000 0.5000 0.0000
Al ×16 at 0.6781 0.1781 0.2027
Si ×4 at 0.5000 0.5000 0.2500
Volume 498.1 Å³ per formula unit, formation energy -0.447 eV/atom

HoAlSi
Space group Cmcm (No. 63), 12 atoms in the conventional cell
Cell: a = 3.954 Å, b = 10.175 Å, c = 5.666 Å
Ho ×4 at 0.5000 0.3055 0.2500
Al ×4 at 0.0000 0.5000 0.0000
Si ×4 at 0.0000 0.1011 0.2500
Volume 57.0 Å³ per formula unit, formation energy -0.672 eV/atom

Ho6Ta4Al43
Space group P6_3/mcm (No. 193), 106 atoms in the conventional cell
Cell: a = 11.029 Å, c = 17.705 Å
Ho ×12 at 0.0000 0.4703 0.0962
Ta ×2 at 0.0000 0.0000 0.0000
Ta ×6 at 0.0000 0.2725 0.2500
Al ×12 at 0.5934 0.4446 0.2500
Al ×12 at 0.0000 0.8408 0.6149
Al ×12 at 0.4943 0.2472 0.0000
Al ×6 at 0.0000 0.8516 0.2500
Al ×8 at 0.6667 0.3333 0.1249
Al ×12 at 0.0000 0.7432 0.0296
Al ×24 at 0.3960 0.2368 0.1618
Volume 932.5 Å³ per formula unit, formation energy -0.339 eV/atom

Ho6V4Al43
Space group P6_3/mcm (No. 193), 106 atoms in the conventional cell
Cell: a = 10.896 Å, c = 17.582 Å
Ho ×12 at 0.0000 0.4705 0.0958
Al ×12 at 0.5963 0.4511 0.2500
Al ×12 at 0.0000 0.8435 0.6153
Al ×12 at 0.4941 0.2470 0.0000
Al ×6 at 0.0000 0.8537 0.2500
Al ×8 at 0.6667 0.3333 0.1264
Al ×12 at 0.0000 0.7468 0.0295
Al ×24 at 0.3931 0.2339 0.1641
V ×2 at 0.0000 0.0000 0.0000
V ×6 at 0.0000 0.2683 0.2500
Volume 903.9 Å³ per formula unit, formation energy -0.338 eV/atom

Ho2ZnAl
Space group Fm-3m (No. 225), 16 atoms in the conventional cell
Cell: a = 7.076 Å
Ho ×8 at 0.2500 0.7500 0.7500
Al ×4 at 0.5000 0.5000 0.5000
Zn ×4 at 0.0000 0.0000 0.0000
Volume 88.6 Å³ per formula unit, formation energy -0.442 eV/atom

Ho4ZrAl15
Space group P4/mmm (No. 123), 20 atoms in the conventional cell
Cell: a = 4.185 Å, c = 20.905 Å
Ho ×2 at 0.5000 0.5000 0.1968
Ho ×2 at 0.5000 0.5000 0.3991
Zr ×1 at 0.5000 0.5000 0.0000
Al ×1 at 0.0000 0.0000 0.0000
Al ×2 at 0.0000 0.0000 0.1972
Al ×2 at 0.0000 0.0000 0.3990
Al ×4 at 0.0000 0.5000 0.0969
Al ×4 at 0.0000 0.5000 0.2982
Al ×2 at 0.0000 0.5000 0.5000
Volume 366.1 Å³ per formula unit, formation energy -0.488 eV/atom

AlI3
Space group P2_1/c (No. 14), 16 atoms in the conventional cell
Cell: a = 9.528 Å, b = 6.006 Å, c = 11.855 Å, β = 107.99 °
Al ×4 at 0.3043 0.9985 0.4516
I ×4 at 0.1688 0.2484 0.2893
I ×4 at 0.1710 0.7466 0.5474
I ×4 at 0.4994 0.2297 0.6176
Volume 161.3 Å³ per formula unit, formation energy -0.785 eV/atom

AlInI4
Space group P2_1/m (No. 11), 24 atoms in the conventional cell
Cell: a = 7.049 Å, b = 11.599 Å, c = 11.965 Å, β = 96.31 °
Al ×2 at 0.7817 0.7500 0.0574
Al ×2 at 0.5686 0.7500 0.5276
In ×4 at 0.4091 0.4827 0.2004
I ×2 at 0.9026 0.7500 0.8640
I ×4 at 0.7747 0.9283 0.5531
I ×2 at 0.4206 0.7500 0.0114
I ×4 at 0.1106 0.4306 0.8359
I ×2 at 0.3834 0.7500 0.3336
I ×2 at 0.3273 0.7500 0.6713
Volume 243.1 Å³ per formula unit, formation energy -0.733 eV/atom

* * *

## Crystal structures (±0.03 eV per atom)

K2AlInI6
Space group Fm-3m (No. 225), 40 atoms in the conventional cell
Cell: a = 11.827 Å
K ×8 at 0.2500 0.2500 0.7500
Al ×4 at 0.0000 0.5000 0.5000
In ×4 at 0.5000 0.0000 0.0000
I ×24 at 0.7311 0.0000 0.5000
Volume 413.6 Å³ per formula unit, formation energy −9.84 eV per formula unit
Same arrangement of atoms: K2AgCeBr6, Cs2CuTbCl6, Cs2NaAlCl6, Eu2DySbO6

---

Rb2AlInI6
Space group Fm-3m (No. 225), 40 atoms in the conventional cell
Cell: a = 11.850 Å
Rb ×8 at 0.2500 0.7500 0.2500
Al ×4 at 0.0000 0.0000 0.0000
In ×4 at 0.5000 0.0000 0.0000
I ×24 at 0.2309 0.5000 0.5000
Volume 416.0 Å³ per formula unit, formation energy −10.40 eV per formula unit
Same arrangement of atoms: K2TlInI6, Cs2HgMnF6, CsRb2TbCl6, Cs2CuAlCl6

---

La8Al4I7
Space group C2/m (No. 12), 114 atoms in the conventional cell
Cell: a = 35.507 Å, b = 4.293 Å, c = 27.415 Å, β = 116.80 °
La ×4 at 0.0979 0.5000 0.7984
La ×4 at 0.1415 0.5000 0.4815
La ×4 at 0.9866 0.0000 0.7370
La ×4 at 0.0242 0.0000 0.4198
La ×4 at 0.1152 0.5000 0.1419
La ×4 at 0.1917 0.0000 0.1023
La ×4 at 0.1086 0.5000 0.9731
La ×4 at 0.7876 0.0000 0.5630
La ×4 at 0.0024 0.0000 0.0773
La ×4 at 0.4155 0.0000 0.3771
La ×4 at 0.6710 0.5000 0.7466
La ×4 at 0.1269 0.5000 0.3130
Al ×4 at 0.0599 0.5000 0.3620
Al ×4 at 0.8932 0.0000 0.6156
Al ×4 at 0.9103 0.0000 0.9544
Al ×4 at 0.9786 0.5000 0.3223
Al ×4 at 0.0702 0.0000 0.7005
Al ×4 at 0.0408 0.5000 0.0233
I ×4 at 0.9197 0.0000 0.7936
I ×4 at 0.3959 0.5000 0.4574
I ×4 at 0.1968 0.0000 0.3115
I ×4 at 0.7887 0.5000 0.9700
I ×4 at 0.3136 0.0000 0.3294
I ×4 at 0.7166 0.5000 0.5600
I ×4 at 0.7006 0.0000 0.8447
I ×4 at 0.2190 0.5000 0.2019
I ×4 at 0.8651 0.0000 0.0987
I ×4 at 0.0260 0.5000 0.8471
I ×2 at 0.5000 0.0000 0.5000
Volume 621.7 Å³ per formula unit, formation energy −21.49 eV per formula unit

---

AlN5I3
Space group P-1 (No. 2), 18 atoms in the conventional cell
Cell: a = 6.213 Å, b = 6.246 Å, c = 8.137 Å, α = 82.31 °, β = 86.71 °, γ = 70.39 °
Al ×2 at 0.2704 0.4815 0.7635
I ×2 at 0.7876 0.4769 0.7264
I ×2 at 0.2715 0.9020 0.9296
I ×2 at 0.7097 0.1414 0.4971
N ×2 at 0.5834 0.2890 0.7339
N ×2 at 0.0813 0.3047 0.8161
N ×2 at 0.1328 0.8171 0.7426
N ×2 at 0.3803 0.5395 0.9868
N ×2 at 0.8288 0.4093 0.4820
Volume 147.4 Å³ per formula unit, formation energy 10.92 eV per formula unit

---

AlN5I3
Space group P-1 (No. 2), 18 atoms in the conventional cell
Cell: a = 6.404 Å, b = 6.756 Å, c = 7.285 Å, α = 89.17 °, β = 69.60 °, γ = 77.52 °
Al ×2 at 0.2045 0.5988 0.2379
I ×2 at 0.6746 0.3836 0.2537
I ×2 at 0.8185 0.7983 0.0992
I ×2 at 0.7638 0.9200 0.6171
N ×2 at 0.3389 0.3323 0.2870
N ×2 at 0.0797 0.8003 0.4553
N ×2 at 0.1755 0.7835 0.0178
N ×2 at 0.5123 0.6377 0.1988
N ×2 at 0.0763 0.4557 0.7803
Volume 143.9 Å³ per formula unit, formation energy 11.41 eV per formula unit

---

Na4Al3Si3IO12
Space group P-43n (No. 218), 46 atoms in the conventional cell
Cell: a = 8.972 Å
Na ×8 at 0.1980 0.8020 0.8020
Al ×6 at 0.0000 0.5000 0.7500
Si ×6 at 0.5000 0.0000 0.2500
I ×2 at 0.0000 0.0000 0.0000
O ×24 at 0.6414 0.0530 0.3487
Volume 361.1 Å³ per formula unit, formation energy −69.33 eV per formula unit

---

AlIO
Space group Pca2_1 (No. 29), 12 atoms in the conventional cell
Cell: a = 5.731 Å, b = 9.307 Å, c = 5.033 Å
Al ×4 at 0.0964 0.5799 0.9924
I ×4 at 0.9980 0.8304 0.0874
O ×4 at 0.3697 0.5278 0.1493
Volume 67.1 Å³ per formula unit, formation energy −6.68 eV per formula unit

---

AlPI8
Space group Pna2_1 (No. 33), 40 atoms in the conventional cell
Cell: a = 10.979 Å, b = 10.345 Å, c = 15.117 Å
Al ×4 at 0.4120 0.5012 0.3395
P ×4 at 0.9543 0.5093 0.5491
I ×4 at 0.1097 0.9985 0.2579
I ×4 at 0.4654 0.1280 0.1742
I ×4 at 0.0668 0.0706 0.0012
I ×4 at 0.2611 0.4532 0.0268
I ×4 at 0.5143 0.7831 0.0746
I ×4 at 0.2310 0.1620 0.7660
I ×4 at 0.5692 0.9278 0.4194
I ×4 at 0.8121 0.2200 0.3378
Volume 429.2 Å³ per formula unit, formation energy −3.60 eV per formula unit